Crystal structures (calculated, machine-learned potential, ±3 kJ/mol per atom)

### Tl2TeI6
Space group P2_1/c (No. 14), 18 atoms in the conventional cell
Cell: a = 7.671 Å, b = 8.273 Å, c = 13.380 Å, β = 124.59 °
Tl ×4 at 0.2826 0.9055 0.7522
Te ×2 at 0.0000 0.0000 0.0000
I ×4 at 0.2298 0.1967 0.5401
I ×4 at 0.1700 0.9934 0.2589
I ×4 at 0.3587 0.6938 0.5445
Volume 349.5 Å³ per formula unit, formation energy -315 kJ/mol

### Mg6HfBO7
Space group Cm (No. 8), 30 atoms in the conventional cell
Cell: a = 6.085 Å, b = 5.742 Å, c = 10.862 Å, β = 97.39 °
Hf ×2 at 0.0566 0.0000 0.4868
Mg ×2 at 0.4932 0.0000 0.0367
Mg ×2 at 0.5480 0.0000 0.4373
Mg ×4 at 0.6258 0.7387 0.7989
Mg ×4 at 0.2508 0.2446 0.2435
B ×2 at 0.1111 0.0000 0.9898
O ×2 at 0.0880 0.0000 0.6649
O ×2 at 0.0033 0.0000 0.2802
O ×2 at 0.5082 0.0000 0.2487
O ×4 at 0.6694 0.7046 0.0583
O ×4 at 0.2991 0.2482 0.4521
Volume 188.2 Å³ per formula unit, formation energy -3497 kJ/mol

---

Crystal structures (±0.7 kcal/mol per atom)

### Li9Co5Mn2O16
Space group P1 (No. 1), 32 atoms in the conventional cell
Cell: a = 4.854 Å, b = 5.686 Å, c = 9.799 Å, α = 89.08 °, β = 80.59 °, γ = 73.49 °
Li ×1 at 0.0182 0.7419 0.7345
Li ×1 at 0.5019 0.1345 0.3888
Li ×1 at 0.9916 0.0024 0.5017
Li ×1 at 0.4960 0.3801 0.1327
Li ×1 at 0.0001 0.2535 0.2619
Li ×1 at 0.4978 0.6159 0.8619
Li ×1 at 0.9990 0.4998 0.9996
Li ×1 at 0.5028 0.8674 0.6182
Li ×1 at 0.5014 0.3777 0.6197
Mn ×1 at 0.9995 0.9989 0.0011
Mn ×1 at 0.0010 0.2547 0.7429
Co ×1 at 0.9988 0.7508 0.2514
Co ×1 at 0.5008 0.1250 0.8744
Co ×1 at 0.9993 0.4998 0.5004
Co ×1 at 0.4991 0.8751 0.1263
Co ×1 at 0.4990 0.6246 0.3765
O ×1 at 0.7440 0.8347 0.9475
O ×1 at 0.2220 0.1997 0.5707
O ×1 at 0.7527 0.0725 0.7032
O ×1 at 0.2365 0.4640 0.3201
O ×1 at 0.7482 0.3350 0.4361
O ×1 at 0.2393 0.7113 0.0693
O ×1 at 0.7392 0.5891 0.1932
O ×1 at 0.2423 0.9558 0.8226
O ×1 at 0.2502 0.6789 0.5489
O ×1 at 0.7593 0.0425 0.1778
O ×1 at 0.2605 0.9155 0.3015
O ×1 at 0.7587 0.2891 0.9327
O ×1 at 0.2546 0.1653 0.0561
O ×1 at 0.7777 0.5442 0.6853
O ×1 at 0.2473 0.4113 0.8153
O ×1 at 0.7611 0.7890 0.4278
Volume 255.7 Å³ per formula unit, formation energy −1404 kcal/mol

### Pb5Ge3O11
Space group P3 (No. 143), 57 atoms in the conventional cell
Cell: a = 10.193 Å, c = 10.614 Å
Ge ×3 at 0.2685 0.9567 0.1469
Ge ×3 at 0.2791 0.3380 0.5066
Ge ×3 at 0.2782 0.9494 0.8423
Pb ×3 at 0.4083 0.0806 0.5221
Pb ×3 at 0.4152 0.3389 0.8185
Pb ×1 at 0.3333 0.6667 0.3255
Pb ×3 at 0.6710 0.0658 0.1839
Pb ×1 at 0.0000 0.0000 0.9999
Pb ×1 at 0.0000 0.0000 0.6664
Pb ×1 at 0.0000 0.0000 0.3435
Pb ×1 at 0.3333 0.6667 0.0030
Pb ×1 at 0.3333 0.6667 0.6747
O ×3 at 0.4968 0.6629 0.1653
O ×3 at 0.9031 0.2450 0.7329
O ×3 at 0.8610 0.0414 0.5059
O ×3 at 0.3371 0.1000 0.2587
O ×3 at 0.7918 0.9321 0.1463
O ×3 at 0.5954 0.0224 0.6176
O ×3 at 0.3831 0.8584 0.8329
O ×3 at 0.2505 0.8382 0.5421
O ×3 at 0.0822 0.8321 0.8311
O ×3 at 0.3699 0.4162 0.3641
O ×3 at 0.9570 0.2692 0.9930
Volume 318.4 Å³ per formula unit, formation energy −685 kcal/mol